Relaxed crystal structure (calculated, ±0.05 eV/atom)

### MnTcAl
Space group F-43m (No. 216), 12 atoms in the conventional cell
Cell: a = 5.852 Å
Mn ×4 at 0.5000 0.5000 0.5000
Al ×4 at 0.7500 0.2500 0.7500
Tc ×4 at 0.0000 0.0000 0.0000
Volume 50.1 Å³ per formula unit, formation energy 0.453 eV/atom